## Lattice parameter a in Å of A5X3, P6_3/mcm (computed, from a machine-learned potential, ±0.7%)

A \ X	Ga	In	Tl
Ho		8.95	8.91
Er	8.48	8.91	8.88
Tm	8.46	8.89	8.86
Lu	8.39	8.79	8.76


## Polymorphs of K3HoF6 (±7 meV/atom)

a) Fm-3m, 196.6 Å³ per formula unit, relative energy 87 meV/atom
   K: 12 F at 3.27 Å
   K: 6 F at 2.47 Å
   Ho: 6 F at 2.15 Å
   F: 1 Ho at 2.15 Å, 5 K at 2.47–3.27 Å

b) I4/mmm, 219.9 Å³ per formula unit, relative energy 135 meV/atom
   K: 4 F at 2.64 Å
   K: 2 F at 2.38 Å
   Ho: 6 F at 2.15–2.17 Å
   F: 1 Ho at 2.15 Å, 2 K at 2.64 Å
   F: 1 Ho at 2.17 Å, 1 K at 2.38 Å

c) P2_1/c, 182.3 Å³ per formula unit, relative energy 0 meV/atom
   K: 6 F at 2.55–2.63 Å
   K: 8 F at 2.61–3.43 Å
   Ho: 6 F at 2.16 Å
   F: 1 Ho at 2.18 Å, 4 K at 2.63–3.43 Å
   F: 1 Ho at 2.17 Å, 3 K at 2.61–2.66 Å
   F: 1 Ho at 2.16 Å, 4 K at 2.55–3.10 Å